Average Ca voltages between lowest structures, 0 K (calculated, machine-learned potential)

| composition without Ca | step | Ca per unit of it | voltage against Ca metal (V) | ± (V) |
| --- | --- | --- | --- | --- |
| NdCrO4 | NdCrO4 to CaNdCrO4 | 0 to 1 | 2.84 | 0.12 |
| NiLa5Mn7O24 | Ca2NiLa5Mn7O24 to Ca5Ni2La10Mn14O48 | 2 to 2.5 | 3.89 | 0.3 |
| NiLa5Mn7O24 | Ca5Ni2La10Mn14O48 to Ca3NiLa5Mn7O24 | 2.5 to 3 | 3.64 | 0.3 |


Average Ca voltages between lowest structures, 0 K (±0.12 V)

Ru2O7: step Ca2Ru2O7 to Ca3Ru2O7; Ca per unit of it 2 to 3; voltage against Ca metal 3.07 V. SmCrO4: step SmCrO4 to CaSmCrO4; Ca per unit of it 0 to 1; voltage against Ca metal 2.83 V.


Average Ca voltages between lowest structures, 0 K (±0.13 V)

- SnO: step SnO to Ca3SnO, Ca per unit of it 0 to 3, voltage against Ca metal 1.01 V
- SnP2O7: step SnP2O7 to CaSnP2O7, Ca per unit of it 0 to 1, voltage against Ca metal 2.75 V
- SnP4O12: step SnP4O12 to CaSnP4O12, Ca per unit of it 0 to 1, voltage against Ca metal 3.02 V
- SrRu2O6: step SrRu2O6 to SrCaRu2O6, Ca per unit of it 0 to 1, voltage against Ca metal 3.19 V


| composition without Ca | step | Ca per unit of it | voltage against Ca metal (V) |
| --- | --- | --- | --- |
| SrSnP2O8 | SrSnP2O8 to SrCaSnP2O8 | 0 to 1 | 2.26 |
| SrV2O6 | SrV2O6 to SrCaV2O6 | 0 to 1 | 2.55 |
| TiMoP3O12 | TiMoP3O12 to CaTiMoP3O12 | 0 to 1 | 3.16 |
| TiO2 | TiO2 to CaTi2O4 | 0 to 0.5 | 1.53 |